Median bond lengths in relaxed crystals (calculated, machine-learned potential)

{"bond": "Sn–I", "neighbours": "4", "average length, median (Å)": "2.67", "average length, middle 80% (Å)": "2.66–3.82", "crystals": "6", "example": "SnCN2I3"}
{"bond": "Sn–I", "neighbours": "6", "average length, median (Å)": "3.14", "average length, middle 80% (Å)": "2.84–3.19", "crystals": "18", "example": "SnH6CNI3"}


| bond | neighbours | average length, median (Å) | average length, middle 80% (Å) | crystals | example |
| --- | --- | --- | --- | --- | --- |
| Tc(IV)–Cl | 6 | 2.35 | 2.35–2.36 | 4 | TcCl4 |


Tc–Cl: neighbours 6; average length, median 2.35 Å; average length, middle 80% 2.27–2.36 Å; crystals 7; example TcCl4.


bond      neighbours  average length, median (Å)  average length, middle 80% (Å)  crystals  example
Tc(IV)–F  6           1.93                        1.93–1.95                       4         TcF4